# Relaxed crystal structures (calculated, machine-learned potential, ±0.07 eV/atom)

LuNpO3
Space group Amm2 (No. 38), 10 atoms in the conventional cell
Cell: a = 3.784 Å, b = 4.179 Å, c = 11.267 Å
Lu ×2 at 0.0000 0.0000 0.4678
Np ×2 at 0.5000 0.5000 0.6603
O ×2 at 0.0000 0.0000 0.2828
O ×2 at 0.5000 0.0000 0.5641
O ×2 at 0.0000 0.5000 0.5252
Volume 89.1 Å³ per formula unit, formation energy -3.509 eV/atom

LuNpRu2
Space group Fm-3m (No. 225), 16 atoms in the conventional cell
Cell: a = 6.668 Å
Lu ×4 at 0.0000 0.0000 0.5000
Np ×4 at 0.5000 0.5000 0.0000
Ru ×8 at 0.7500 0.2500 0.7500
Volume 74.1 Å³ per formula unit, formation energy -0.351 eV/atom

Lu2O3
Space group C2/m (No. 12), 30 atoms in the conventional cell
Cell: a = 13.686 Å, b = 3.387 Å, c = 8.403 Å, β = 100.25 °
Lu ×4 at 0.8644 0.5000 0.0136
Lu ×4 at 0.6907 0.0000 0.6370
Lu ×4 at 0.9674 0.0000 0.6857
O ×4 at 0.7917 0.0000 0.8775
O ×4 at 0.8727 0.0000 0.2189
O ×4 at 0.8257 0.0000 0.5318
O ×4 at 0.5303 0.0000 0.1568
O ×2 at 0.0000 0.5000 0.5000
Volume 63.9 Å³ per formula unit, formation energy -3.935 eV/atom

LuP3O9
Space group I-43d (No. 220), 208 atoms in the conventional cell
Cell: a = 14.653 Å
Lu ×16 at 0.1469 0.3531 0.6469
P ×48 at 0.2101 0.5834 0.6233
O ×48 at 0.3136 0.5924 0.5914
O ×48 at 0.7804 0.7977 0.1118
O ×48 at 0.1805 0.4901 0.5980
Volume 196.6 Å³ per formula unit, formation energy -2.845 eV/atom


# Relaxed crystal structure (±0.03 eV/atom)

LuPO2
Space group P1 (No. 1), 16 atoms in the conventional cell
Cell: a = 5.964 Å, b = 6.457 Å, c = 6.866 Å, α = 103.66 °, β = 90.13 °, γ = 114.49 °
Lu ×1 at 0.7041 0.2517 0.8687
Lu ×1 at 0.4537 0.2536 0.3556
Lu ×1 at 0.1053 0.7756 0.5349
Lu ×1 at 0.6599 0.8343 0.2729
P ×1 at 0.9884 0.2941 0.3768
P ×1 at 0.2181 0.3193 0.8574
P ×1 at 0.8326 0.6933 0.8440
P ×1 at 0.4770 0.6965 0.8847
O ×1 at 0.7725 0.2065 0.1810
O ×1 at 0.3765 0.3031 0.0383
O ×1 at 0.3347 0.8845 0.3196
O ×1 at 0.3047 0.1850 0.6646
O ×1 at 0.4211 0.8513 0.7585
O ×1 at 0.7833 0.1835 0.5313
O ×1 at 0.7077 0.6261 0.4471
O ×1 at 0.8603 0.6416 0.0646
Volume 58.1 Å³ per formula unit, formation energy -2.503 eV/atom